Crystal structure (computed, ±0.03 eV per atom)

PBr3O
Space group Pnma (No. 62), 20 atoms in the conventional cell
Cell: a = 9.184 Å, b = 9.720 Å, c = 6.061 Å
P ×4 at 0.8081 0.7500 0.6297; neighbours 1 O at 1.46 Å, 3 Br at 2.16 Å
Br ×8 at 0.8453 0.5732 0.8385; neighbours 1 P at 2.16 Å
Br ×4 at 0.9845 0.7500 0.3946; neighbours 1 P at 2.16 Å
O ×4 at 0.6645 0.7500 0.5249; neighbours 1 P at 1.46 Å
Volume 135.3 Å³ per formula unit, formation energy −4.41 eV per formula unit

Lowest-energy products of mixtures of solids, 0 K

PBr5 + RuBr3: no products of lower energy found
US3 + 2 Eu = 2 EuS + US   -179 ± 12 kcal/mol
SiSe2 + TiSe2: no products of lower energy found
Al2O3 + As2O5 = 2 AlAsO4   -26 ± 5 kcal/mol
Sc2O3 + PdO: no products of lower energy found
3 PtCl2 + 2 Ac = 3 Pt + 2 AcCl3   -435 ± 5 kcal/mol

PBr5 + 5 Rb -> P + 5 RbBr
Formation energies (kcal/mol): PBr5 −46; Rb 0; P 0; RbBr −93.
ΔE = 1×(0) + 5×(−93) − 1×(−46) − 5×(0) = −419 ± 5 kcal/mol

CoBr2 + NaBr: no products of lower energy found

3 TaBr5 + 3 Nb -> Nb3Br8 + Ta3Br7
Formation energies (kcal/mol): TaBr5 −138.6; Nb 0.0; Nb3Br8 −275.2; Ta3Br7 −233.5.
ΔE = 1×(−275.2) + 1×(−233.5) − 3×(−138.6) − 3×(0.0) ≈ −93 ± 10 kcal/mol

PBr5 + YbBr3: no products of lower energy found

Bi2Te3 + RuTe2: no products of lower energy found